## Relaxed crystal structures (calculated, ±5 kJ/mol per atom)

### Tm2RhCu
Space group Fm-3m (No. 225), 16 atoms in the conventional cell
Cell: a = 6.746 Å
Tm ×8 at 0.7500 0.7500 0.2500; neighbours 4 Rh at 2.92 Å, 4 Cu at 2.92 Å, 6 Tm at 3.37 Å
Cu ×4 at 0.0000 0.5000 0.0000; neighbours 8 Tm at 2.92 Å, 6 Rh at 3.37 Å
Rh ×4 at 0.0000 0.0000 0.0000; neighbours 8 Tm at 2.92 Å, 6 Cu at 3.37 Å
Volume 76.7 Å³ per formula unit, formation energy -230 kJ/mol
Same arrangement of atoms: TiTa2W, LiSc2Pt, Ta2NbOs, ScHfTc2

---

### Tl2U3I4O20
Space group P-1 (No. 2), 29 atoms in the conventional cell
Cell: a = 7.046 Å, b = 7.943 Å, c = 8.975 Å, α = 91.69 °, β = 105.47 °, γ = 91.81 °
U ×2 at 0.5523 0.9243 0.1969; neighbours 7 O at 1.81–2.41 Å
U ×1 at 0.0000 0.0000 0.0000; neighbours 8 O at 1.80–3.04 Å
Tl ×2 at 0.7540 0.4114 0.1564; neighbours 7 O at 2.73–3.00 Å
I ×2 at 0.2921 0.3484 0.4342; neighbours 3 O at 1.80–1.82 Å
I ×2 at 0.8739 0.1948 0.6165; neighbours 4 O at 1.78–2.37 Å
O ×2 at 0.9104 0.3961 0.7151; neighbours 1 I at 1.78 Å, 1 Tl at 2.73 Å
O ×2 at 0.6909 0.0155 0.0147; neighbours 3 U at 2.22–2.27 Å
O ×2 at 0.5765 0.8169 0.4495; neighbours 1 I at 1.82 Å, 1 U at 2.41 Å
O ×2 at 0.2308 0.9139 0.2416; neighbours 1 I at 1.85 Å, 2 U at 2.40–2.47 Å
O ×2 at 0.4258 0.8619 0.7230; neighbours 1 U at 1.81 Å, 1 Tl at 2.86 Å
O ×2 at 0.8973 0.9048 0.2958; neighbours 1 I at 1.81 Å, 2 U at 2.37–3.04 Å
O ×2 at 0.4648 0.2926 0.8741; neighbours 1 U at 1.81 Å, 2 Tl at 2.83–2.91 Å
O ×2 at 0.0427 0.2852 0.4360; neighbours 2 I at 1.82–2.37 Å, 1 Tl at 3.00 Å
O ×2 at 0.3495 0.5220 0.5747; neighbours 1 I at 1.80 Å, 1 Tl at 2.74 Å
O ×2 at 0.9457 0.7856 0.9256; neighbours 1 U at 1.80 Å, 1 Tl at 2.90 Å
Volume 483.5 Å³ per formula unit, formation energy -4567 kJ/mol

---

## Relaxed crystal structures (±0.05 eV per atom)

ZnH12C4N5Cl3
Space group P2_1/c (No. 14), 100 atoms in the conventional cell
Cell: a = 12.355 Å, b = 7.455 Å, c = 13.044 Å, β = 113.41 °
Zn ×4; neighbours 1 N at 2.05 Å, 3 Cl at 2.25–2.27 Å
H ×4; neighbours 1 N at 1.01 Å
H ×4; neighbours 1 N at 1.01 Å
H ×4; neighbours 1 N at 1.01 Å
H ×4; neighbours 1 N at 1.01 Å
H ×4; neighbours 1 N at 1.01 Å
H ×4; neighbours 1 N at 1.01 Å
H ×4; neighbours 1 C at 1.09 Å
H ×4; neighbours 1 C at 1.09 Å
H ×4; neighbours 1 C at 1.09 Å
H ×4; neighbours 1 C at 1.08 Å
H ×4; neighbours 1 C at 1.09 Å
H ×4; neighbours 1 C at 1.09 Å
C ×4; neighbours 3 N at 1.33–1.35 Å
C ×4; neighbours 3 N at 1.32–1.37 Å
C ×4; neighbours 3 H at 1.09 Å, 1 N at 1.45 Å
C ×4; neighbours 3 H at 1.08 Å, 1 N at 1.45 Å
N ×4; neighbours 2 H at 1.01 Å, 1 C at 1.33 Å
N ×4; neighbours 2 C at 1.35–1.37 Å, 1 Zn at 2.05 Å
N ×4; neighbours 3 C at 1.32–1.45 Å
N ×4; neighbours 2 H at 1.01 Å, 1 C at 1.33 Å
N ×4; neighbours 2 H at 1.01 Å, 1 C at 1.33 Å
Cl ×4; neighbours 1 Zn at 2.25 Å
Cl ×4; neighbours 1 Zn at 2.25 Å
Cl ×4; neighbours 1 Zn at 2.27 Å
Volume 275.6 Å³ per formula unit, formation energy -9.94 eV per formula unit

SmAu
Space group Cmcm (No. 63), 8 atoms in the conventional cell
Cell: a = 3.804 Å, b = 11.067 Å, c = 4.640 Å
Sm ×4; neighbours 7 Au at 3.06–3.12 Å, 10 Sm at 3.80–4.64 Å
Au ×4; neighbours 2 Au at 2.98 Å, 7 Sm at 3.06–3.12 Å
Volume 48.8 Å³ per formula unit, formation energy -1.62 eV per formula unit

AgLa3Mn4O12
Space group P2 (No. 3), 20 atoms in the conventional cell
Cell: a = 5.405 Å, b = 5.455 Å, c = 7.627 Å, β = 90.14 °
La ×1; neighbours 12 O at 2.45–3.01 Å
La ×1; neighbours 12 O at 2.46–3.00 Å
La ×1; neighbours 12 O at 2.45–3.01 Å
Mn ×2; neighbours 6 O at 1.89–1.96 Å
Mn ×2; neighbours 6 O at 1.90–1.96 Å
Ag ×1; neighbours 7 O at 2.44–2.72 Å
O ×2; neighbours 2 Mn at 1.94 Å, 3 La at 2.50–2.86 Å
O ×2; neighbours 2 Mn at 1.92–1.94 Å, 3 La at 2.58–2.83 Å, 1 Ag at 2.61 Å
O ×1; neighbours 2 Mn at 1.96 Å, 4 La at 2.45–3.01 Å
O ×1; neighbours 2 Mn at 1.90 Å, 1 Ag at 2.44 Å, 2 La at 2.72 Å
O ×2; neighbours 2 Mn at 1.93 Å, 3 La at 2.52–2.92 Å
O ×2; neighbours 2 Mn at 1.92–1.94 Å, 3 La at 2.53–2.89 Å, 1 Ag at 2.67 Å
O ×1; neighbours 2 Mn at 1.89 Å, 2 La at 2.45–3.01 Å, 2 Ag at 2.72 Å
O ×1; neighbours 2 Mn at 1.96 Å, 4 La at 2.46–3.00 Å
Volume 224.9 Å³ per formula unit, formation energy -51.38 eV per formula unit

Na7Y2Al2SiP5O24
Space group P1 (No. 1), 123 atoms in the conventional cell
Cell: a = 8.819 Å, b = 8.852 Å, c = 21.717 Å, α = 89.90 °, β = 89.77 °, γ = 60.23 °
Na: neighbours 6 to 8 O at 2.25–3.04 Å
Y: neighbours 6 to 7 O at 2.12–2.76 Å
Al: neighbours 6 O at 1.81–2.08 Å
Si: neighbours 4 O at 1.61–1.63 Å
P: neighbours 4 O at 1.51–1.56 Å
O: neighbours 0 to 1 P at 1.51–1.56 Å, 0 to 1 Al at 1.81–2.08 Å, 0 to 4 Na at 2.25–3.04 Å, 0 to 2 Y at 2.12–2.76 Å, 0 to 1 Si at 1.61–1.63 Å
Volume 490.5 Å³ per formula unit, formation energy -119.80 eV per formula unit

MnTcAl2
Space group Fm-3m (No. 225), 16 atoms in the conventional cell
Cell: a = 6.043 Å
Mn ×4; neighbours 8 Al at 2.62 Å, 6 Tc at 3.02 Å
Al ×8; neighbours 4 Tc at 2.62 Å, 4 Mn at 2.62 Å, 6 Al at 3.02 Å
Tc ×4; neighbours 8 Al at 2.62 Å, 6 Mn at 3.02 Å
Volume 55.2 Å³ per formula unit, formation energy -1.28 eV per formula unit
Same arrangement of atoms: NbRu2Zn, Hf2ReZn, Sc2OsGa, NbCo2Sn

CaMg6TiO8
Space group P4/mmm (No. 123), 16 atoms in the conventional cell
Cell: a = 4.328 Å, c = 8.584 Å
Ca ×1; neighbours 6 O at 2.16–2.28 Å
Mg ×1; neighbours 6 O at 2.01–2.16 Å
Mg ×1; neighbours 6 O at 2.08–2.16 Å
Mg ×4; neighbours 6 O at 2.07–2.22 Å
Ti ×1; neighbours 6 O at 2.16–2.21 Å
O ×2; neighbours 5 Mg at 2.01–2.16 Å, 1 Ca at 2.28 Å
O ×2; neighbours 5 Mg at 2.08–2.16 Å, 1 Ti at 2.21 Å
O ×2; neighbours 2 Ti at 2.16 Å, 2 Ca at 2.16 Å, 2 Mg at 2.22 Å
O ×2; neighbours 6 Mg at 2.07–2.16 Å
Volume 160.8 Å³ per formula unit, formation energy -47.27 eV per formula unit
Same arrangement of atoms: Mg6CrVO8, SrMg6VO8, Mg6CoHfO8, CaMg6CuO8

MgAg3
Space group Pm-3m (No. 221), 4 atoms in the conventional cell
Cell: a = 4.087 Å
Mg ×1; neighbours 12 Ag at 2.89 Å
Ag ×3; neighbours 8 Ag at 2.89 Å, 4 Mg at 2.89 Å
Volume 68.3 Å³ per formula unit, formation energy -0.51 eV per formula unit
Same arrangement of atoms: PtIn3, Li3Mg, Fe3Al, KEu3

ZrP2
Space group Pnma (No. 62), 12 atoms in the conventional cell
Cell: a = 6.465 Å, b = 3.505 Å, c = 8.715 Å
Zr ×4; neighbours 9 P at 2.69–2.80 Å, 4 Zr at 3.50–3.57 Å
P ×4; neighbours 5 Zr at 2.70–2.80 Å
P ×4; neighbours 2 P at 2.35 Å, 4 Zr at 2.69–2.74 Å
Volume 49.4 Å³ per formula unit, formation energy -3.27 eV per formula unit